## Relaxed crystal structure (calculated, ±3 kJ/mol per atom)

### Pr2W2O9
Space group P2_1/c (No. 14), 52 atoms in the conventional cell
Cell: a = 7.624 Å, b = 9.838 Å, c = 9.219 Å, β = 107.42 °
Pr ×4 at 0.7293 0.0528 0.1540; neighbours 9 O at 2.35–2.74 Å
Pr ×4 at 0.7808 0.4556 0.0734; neighbours 9 O at 2.38–3.10 Å
W ×4 at 0.5707 0.7519 0.2375; neighbours 6 O at 1.79–2.19 Å
W ×4 at 0.9258 0.7743 0.0349; neighbours 6 O at 1.79–2.21 Å
O ×4 at 0.4019 0.7811 0.3392; neighbours 1 W at 1.83 Å, 2 Pr at 2.47–2.49 Å
O ×4 at 0.4562 0.5894 0.1575; neighbours 1 W at 1.86 Å, 3 Pr at 2.38–3.10 Å
O ×4 at 0.4889 0.8795 0.0949; neighbours 1 W at 1.79 Å, 2 Pr at 2.44–2.49 Å
O ×4 at 0.7301 0.6212 0.4222; neighbours 2 W at 1.85–2.19 Å, 1 Pr at 2.74 Å
O ×4 at 0.7608 0.8111 0.6394; neighbours 2 W at 1.99–2.02 Å, 1 Pr at 2.39 Å
O ×4 at 0.0088 0.5961 0.6754; neighbours 1 W at 1.79 Å, 2 Pr at 2.44–2.54 Å
O ×4 at 0.0901 0.7885 0.9267; neighbours 1 W at 1.82 Å, 2 Pr at 2.35–2.60 Å
O ×4 at 0.0546 0.6048 0.1075; neighbours 1 W at 1.95 Å, 3 Pr at 2.38–2.49 Å
O ×4 at 0.7633 0.6347 0.8581; neighbours 2 W at 1.91–2.21 Å, 2 Pr at 2.59–2.63 Å
Volume 164.9 Å³ per formula unit, formation energy -3727 kJ/mol

---

## Relaxed crystal structures (±0.05 eV per atom)

### Sr3Ir3N5
Space group P-1 (No. 2), 22 atoms in the conventional cell
Cell: a = 6.472 Å, b = 7.614 Å, c = 7.895 Å, α = 70.75 °, β = 71.42 °, γ = 82.68 °
Sr ×2 at 0.8721 0.4058 0.4001
Sr ×2 at 0.2070 0.8809 0.1215
Sr ×2 at 0.5226 0.6904 0.7827
Ir ×2 at 0.1057 0.3406 0.0083
Ir ×2 at 0.8203 0.9937 0.4273
Ir ×2 at 0.6301 0.7920 0.2848
N ×2 at 0.8897 0.1461 0.1670
N ×2 at 0.8501 0.7319 0.4296
N ×2 at 0.1801 0.5338 0.0898
N ×2 at 0.3637 0.8970 0.4008
N ×2 at 0.6049 0.7781 0.0482
Volume 174.0 Å³ per formula unit, formation energy -0.80 eV per formula unit

### ZnCu2La4MoO12
Space group P-1 (No. 2), 40 atoms in the conventional cell
Cell: a = 7.914 Å, b = 7.923 Å, c = 11.634 Å, α = 80.25 °, β = 70.12 °, γ = 60.11 °
La ×1 at 0.5000 0.5000 0.0000
La ×2 at 0.7489 0.5067 0.4953
La ×1 at 0.0000 0.5000 0.0000
La ×2 at 0.7402 0.9999 0.5006
La ×1 at 0.0000 0.0000 0.0000
La ×1 at 0.5000 0.0000 0.0000
Zn ×2 at 0.7357 0.7912 0.2470
Cu ×2 at 0.1642 0.3516 0.2505
Cu ×2 at 0.7318 0.3545 0.2506
Mo ×2 at 0.2090 0.8280 0.2532
O ×2 at 0.8686 0.6693 0.5839
O ×2 at 0.8790 0.4913 0.2523
O ×2 at 0.3450 0.9580 0.2512
O ×2 at 0.8795 0.1674 0.5745
O ×2 at 0.6563 0.4331 0.7495
O ×2 at 0.0548 0.0487 0.7491
O ×2 at 0.2104 0.6686 0.9150
O ×2 at 0.7057 0.1673 0.9218
O ×2 at 0.7057 0.6684 0.9151
O ×2 at 0.7893 0.8391 0.0817
O ×2 at 0.3776 0.6697 0.5839
O ×2 at 0.6228 0.8410 0.4131
Volume 297.4 Å³ per formula unit, formation energy -53.60 eV per formula unit

### Mn4Se4O15
Space group P2_1 (No. 4), 46 atoms in the conventional cell
Cell: a = 9.050 Å, b = 8.197 Å, c = 9.328 Å, β = 118.39 °
Mn ×2 at 0.6732 0.5271 0.4782
Mn ×2 at 0.6736 0.1226 0.4795
Mn ×2 at 0.9625 0.5476 0.1413
Mn ×2 at 0.9432 0.1369 0.1638
Se ×2 at 0.7413 0.3267 0.8220
Se ×2 at 0.6127 0.3175 0.1348
Se ×2 at 0.6840 0.8346 0.7539
Se ×2 at 0.9257 0.7126 0.4349
O ×2 at 0.7254 0.3189 0.6343
O ×2 at 0.6780 0.3041 0.3471
O ×2 at 0.7321 0.6475 0.3137
O ×2 at 0.9416 0.6009 0.6002
O ×2 at 0.6021 0.6848 0.6141
O ×2 at 0.6044 0.0064 0.6358
O ×2 at 0.0504 0.5897 0.3794
O ×2 at 0.8140 0.3295 0.1461
O ×2 at 0.8743 0.1631 0.9147
O ×2 at 0.1138 0.3396 0.2114
O ×2 at 0.8758 0.4856 0.8969
O ×2 at 0.5530 0.1340 0.0720
O ×2 at 0.6399 0.9641 0.3632
O ×2 at 0.8097 0.6761 0.0868
O ×2 at 0.8234 0.9794 0.1277
Volume 304.4 Å³ per formula unit, formation energy -27.30 eV per formula unit